## Crystal structure (computed, machine-learned potential, ±0.03 eV per atom)

### Li2CrSi2O6
Space group Fdd2 (No. 43), 88 atoms in the conventional cell
Cell: a = 7.620 Å, b = 19.059 Å, c = 6.756 Å
Li ×16 at 0.2854 0.5811 0.2831
Cr ×8 at 0.2500 0.2500 0.8269
Si ×16 at 0.1689 0.5822 0.7044
O ×16 at 0.2504 0.5068 0.6552
O ×16 at 0.5261 0.5848 0.3789
O ×16 at 0.3345 0.6369 0.7469
Volume 122.6 Å³ per formula unit, formation energy -29.71 eV per formula unit

* * *

## Crystal structure (±0.03 eV/atom)

### LiCrSiO4
Space group Imma (No. 74), 28 atoms in the conventional cell
Cell: a = 5.478 Å, b = 5.717 Å, c = 7.818 Å
Li ×4 at 0.7500 0.2500 0.2500; neighbours 6 O at 2.01–2.04 Å
Cr ×4 at 0.0000 0.5000 0.0000; neighbours 6 O at 1.96–1.99 Å
Si ×4 at 0.5000 0.2500 0.8654; neighbours 4 O at 1.62–1.68 Å
O ×8 at 0.2538 0.7500 0.0071; neighbours 1 Si at 1.68 Å, 2 Cr at 1.99 Å, 1 Li at 2.01 Å
O ×8 at 0.0000 0.9862 0.2502; neighbours 1 Si at 1.62 Å, 1 Cr at 1.96 Å, 2 Li at 2.04 Å
Volume 61.2 Å³ per formula unit, formation energy -2.710 eV/atom

* * *

## Polymorphs of CrSi2 (±0.5 kcal/mol)

A) P6_222, 35.6 Å³ per formula unit, energy above the lowest 0.6 kcal/mol; a = 4.414 Å, c = 6.337 Å
   Cr (0.000, 0.500, 0.167): 10 Si at 2.47–2.55 Å, 4 Cr at 3.05 Å
   Si (0.834, 0.668, 0.500): 5 Si at 2.46–2.55 Å, 5 Cr at 2.47–2.55 Å

B) P6_422, 35.6 Å³ per formula unit, energy above the lowest 0.6 kcal/mol; a = 4.414 Å, c = 6.338 Å
   Cr (0.000, 0.500, 0.333): 10 Si at 2.47–2.55 Å, 4 Cr at 3.06 Å
   Si (0.834, 0.668, 0.000): 5 Si at 2.46–2.55 Å, 5 Cr at 2.47–2.55 Å

C) I4/mmm, 35.7 Å³ per formula unit, energy above the lowest 0.0 kcal/mol; a = 3.082 Å, c = 7.509 Å
   Cr (0.000, 0.000, 0.000): 10 Si at 2.50–2.53 Å, 4 Cr at 3.08 Å
   Si (0.000, 0.000, 0.663): 5 Si at 2.45–2.54 Å, 5 Cr at 2.50–2.53 Å

* * *

## J2Cr4Si5 (Ibam), J = Ti, Zr and Hf (±0.05 eV per atom)

compound,a (Å),b (Å),c (Å),J–Si distance (Å),energy of formation (eV per formula unit)
Ti2Cr4Si5,7.414,15.745,4.805,2.55,-5.73
Zr2Cr4Si5,7.593,16.056,4.966,2.63,-6.05
Hf2Cr4Si5,7.555,15.995,4.937,2.61,-5.97

* * *

## Crystal structures (±0.03 eV/atom)

### MgCrSi2O6
Space group C2/c (No. 15), 40 atoms in the conventional cell
Cell: a = 9.765 Å, b = 8.870 Å, c = 5.302 Å, β = 110.43 °
Mg ×4 at 0.0000 0.5947 0.7500
Cr ×4 at 0.0000 0.7673 0.2500
Si ×8 at 0.2957 0.4107 0.7715
O ×8 at 0.6433 0.5030 0.4413
O ×8 at 0.1199 0.4130 0.6526
O ×8 at 0.8746 0.7506 0.8526
Volume 107.6 Å³ per formula unit, formation energy -2.931 eV/atom

---

### Mg14CrSiO16
Space group P1 (No. 1), 32 atoms in the conventional cell
Cell: a = 4.269 Å, b = 8.371 Å, c = 8.499 Å, α = 89.82 °, β = 89.98 °, γ = 89.88 °
Mg ×1 at 0.0048 0.0009 0.5023
Mg ×1 at 0.0056 0.4971 0.4984
Mg ×1 at 0.5000 0.7516 0.0001
Mg ×1 at 0.5065 0.2476 0.0007
Mg ×1 at 0.5049 0.7501 0.4999
Mg ×1 at 0.5058 0.2488 0.5003
Mg ×1 at 0.5012 0.9998 0.7495
Mg ×1 at 0.5054 0.4990 0.7481
Mg ×1 at 0.5034 0.0005 0.2496
Mg ×1 at 0.5057 0.4996 0.2517
Mg ×1 at 0.0042 0.7412 0.7400
Mg ×1 at 0.0051 0.2563 0.7520
Mg ×1 at 0.0041 0.7534 0.2583
Mg ×1 at 0.0055 0.2460 0.2475
Cr ×1 at 0.0062 0.5065 0.0005
Si ×1 at 0.9816 0.9807 0.9768
O ×1 at 0.0072 0.9932 0.7532
O ×1 at 0.0054 0.5005 0.7363
O ×1 at 0.0067 0.9983 0.2704
O ×1 at 0.0057 0.5026 0.2623
O ×1 at 0.5052 0.7503 0.7515
O ×1 at 0.5064 0.2477 0.7531
O ×1 at 0.5053 0.7518 0.2472
O ×1 at 0.5066 0.2484 0.2481
O ×1 at 0.3613 0.9989 0.9986
O ×1 at 0.5061 0.5052 0.9996
O ×1 at 0.5060 0.9993 0.5067
O ×1 at 0.5055 0.4995 0.5000
O ×1 at 0.0030 0.7552 0.9924
O ×1 at 0.0088 0.2716 0.9984
O ×1 at 0.0050 0.7503 0.5021
O ×1 at 0.0059 0.2479 0.5045
Volume 303.7 Å³ per formula unit, formation energy -2.864 eV/atom

---

### MgCrSi4O10
Space group P4/ncc (No. 130), 64 atoms in the conventional cell, origin choice 2
Cell: a = 7.213 Å, c = 14.672 Å
Mg ×4 at 0.2500 0.7500 0.5000
Cr ×4 at 0.2500 0.2500 0.5685
Si ×16 at 0.9110 0.4896 0.6442
O ×16 at 0.9818 0.3348 0.5747
O ×16 at 0.0005 0.3093 0.3759
O ×8 at 0.4421 0.9421 0.2500
Volume 190.8 Å³ per formula unit, formation energy -2.993 eV/atom

---

### MgCrSi2O6
Space group P-1 (No. 2), 20 atoms in the conventional cell
Cell: a = 5.327 Å, b = 6.543 Å, c = 7.139 Å, α = 83.80 °, β = 71.89 °, γ = 74.26 °
Mg ×2 at 0.7368 0.2663 0.7593
Cr ×2 at 0.7551 0.9046 0.1085
Si ×2 at 0.1974 0.2144 0.3807
Si ×2 at 0.2861 0.6157 0.8061
O ×2 at 0.3914 0.3871 0.3150
O ×2 at 0.0950 0.6698 0.6622
O ×2 at 0.1190 0.1728 0.6122
O ×2 at 0.3308 0.3767 0.8887
O ×2 at 0.8287 0.2061 0.0244
O ×2 at 0.6471 0.9882 0.7575
Volume 113.8 Å³ per formula unit, formation energy -2.906 eV/atom

---

### Mg3Cr2Si4O14
Space group C2/c (No. 15), 92 atoms in the conventional cell
Cell: a = 16.450 Å, b = 7.492 Å, c = 9.665 Å, β = 123.38 °
Mg ×8 at 0.6764 0.4066 0.9035
Mg ×4 at 0.5000 0.8876 0.2500
Cr ×4 at 0.5000 0.2970 0.2500
Cr ×4 at 0.5000 0.5000 0.0000
Si ×8 at 0.3209 0.2134 0.2943
Si ×8 at 0.8777 0.6492 0.8997
O ×8 at 0.5720 0.2844 0.6679
O ×8 at 0.4192 0.5380 0.5794
O ×8 at 0.5519 0.9135 0.9124
O ×8 at 0.5936 0.6573 0.6799
O ×8 at 0.2761 0.7847 0.3748
O ×8 at 0.6553 0.9874 0.7365
O ×8 at 0.1990 0.7065 0.0609
Volume 248.6 Å³ per formula unit, formation energy -2.923 eV/atom

---

### MgCrSiO5
Space group P1 (No. 1), 16 atoms in the conventional cell
Cell: a = 5.093 Å, b = 5.314 Å, c = 6.816 Å, α = 105.62 °, β = 101.40 °, γ = 108.51 °
Mg ×1 at 0.1517 0.7918 0.2117
Mg ×1 at 0.8549 0.2053 0.7798
Cr ×1 at 0.4907 0.5057 0.4861
Cr ×1 at 0.5069 0.4930 0.9858
Si ×1 at 0.8083 0.1795 0.2582
Si ×1 at 0.1911 0.8205 0.7459
O ×1 at 0.8173 0.3676 0.1006
O ×1 at 0.5213 0.1479 0.3355
O ×1 at 0.1918 0.6260 0.8978
O ×1 at 0.4725 0.8592 0.6615
O ×1 at 0.8960 0.7123 0.5511
O ×1 at 0.2057 0.1271 0.8958
O ×1 at 0.0970 0.2938 0.4624
O ×1 at 0.7951 0.8686 0.1212
O ×1 at 0.5967 0.4278 0.7518
O ×1 at 0.4030 0.5739 0.2549
Volume 80.1 Å³ per formula unit, formation energy -2.701 eV/atom

* * *

## Polymorphs of LiCrSiO4 (±1.1 kcal/mol)

A) Imma, 61.2 Å³ per formula unit, relative energy 3.8 kcal/mol
   Li: 6 O at 2.01–2.04 Å
   Cr: 6 O at 1.96–1.99 Å
   Si: 4 O at 1.62–1.68 Å
   O: 1 Si at 1.62–1.68 Å, 1 to 2 Cr at 1.96–1.99 Å, 1 to 2 Li at 2.01–2.04 Å

B) Pnma, 66.2 Å³ per formula unit, relative energy 0.0 kcal/mol
   Li: 6 O at 2.01–2.16 Å
   Cr: 6 O at 1.95–2.04 Å
   Si: 4 O at 1.60–1.66 Å
   O: 1 Si at 1.60–1.66 Å, 1 to 2 Cr at 1.95–2.04 Å, 1 to 2 Li at 2.01–2.16 Å

C) P2_1/c, 71.8 Å³ per formula unit, relative energy 12.5 kcal/mol
   Li: 4 to 5 O at 1.94–2.33 Å
   Cr: 6 O at 1.87–2.14 Å
   Si: 4 O at 1.56–1.69 Å
   O: 1 Si at 1.56–1.69 Å, 1 to 2 Cr at 1.87–2.14 Å, 0 to 2 Li at 1.94–2.33 Å

D) Pnma, 69.8 Å³ per formula unit, relative energy 9.2 kcal/mol
   Li: 6 O at 2.01–2.34 Å
   Cr: 6 O at 1.99–2.02 Å
   Si: 4 O at 1.62–1.69 Å
   O: 1 Si at 1.62–1.69 Å, 1 to 2 Cr at 1.99–2.02 Å, 1 to 2 Li at 2.01–2.34 Å

E) Imma, 63.3 Å³ per formula unit, relative energy 4.9 kcal/mol
   Li: 4 O at 1.87–2.00 Å
   Cr: 6 O at 1.96–1.99 Å
   Si: 6 O at 1.76–1.82 Å
   O: 1 to 2 Si at 1.76–1.82 Å, 1 Li at 1.87–2.00 Å, 1 to 2 Cr at 1.96–1.99 Å

F) P4_322, 61.7 Å³ per formula unit, relative energy 1.2 kcal/mol
   Li: 6 O at 1.96–2.15 Å
   Cr: 6 O at 1.93–2.01 Å
   Si: 4 O at 1.62–1.67 Å
   O: 1 Si at 1.62–1.67 Å, 1 to 2 Cr at 1.93–2.01 Å, 1 to 2 Li at 1.96–2.15 Å